Crystal structure (calculated, from a machine-learned potential, ±0.03 eV/atom)

### Li2VF4
Space group R-3 (No. 148), 126 atoms in the conventional cell
Cell: a = 13.829 Å, c = 8.894 Å
Li ×18; neighbours 4 F at 1.80–2.18 Å
Li ×18; neighbours 6 F at 1.78–2.33 Å
V ×18; neighbours 6 F at 2.02–2.12 Å
F ×18; neighbours 3 Li at 1.84–2.28 Å, 1 V at 2.05 Å
F ×18; neighbours 2 V at 2.08–2.12 Å, 3 Li at 2.18–2.33 Å
F ×18; neighbours 2 Li at 1.90–2.00 Å, 2 V at 2.09 Å
F ×18; neighbours 2 Li at 1.78–1.80 Å, 1 V at 2.02 Å
Volume 81.8 Å³ per formula unit, formation energy -3.016 eV/atom
Same arrangement of atoms: Li2FeF4